# Relaxed crystal structures (computed, ±0.7 kcal/mol per atom)

SrNiO3
Space group Cm (No. 8), 10 atoms in the conventional cell
Cell: a = 5.457 Å, b = 5.323 Å, c = 3.780 Å, β = 91.72 °
Sr ×2 at 0.0051 0.5000 0.9957; neighbours 12 O at 2.61–2.84 Å
Ni ×2 at 0.0240 0.0000 0.4794; neighbours 6 O at 1.82–2.02 Å
O ×4 at 0.2423 0.2570 0.5130; neighbours 2 Ni at 1.82–2.02 Å, 4 Sr at 2.61–2.81 Å
O ×2 at 0.4849 0.5000 0.9996; neighbours 2 Ni at 1.82–1.98 Å, 4 Sr at 2.62–2.84 Å
Volume 54.9 Å³ per formula unit, formation energy -198 kcal/mol

SrNi4O8
Space group R-3m (No. 166), 39 atoms in the conventional cell
Cell: a = 5.667 Å, c = 17.759 Å
Sr ×3 at 0.6667 0.3333 0.8333; neighbours 6 O at 2.50 Å
Ni ×3 at 0.0000 0.0000 0.0000; neighbours 6 O at 1.99 Å
Ni ×9 at 0.8333 0.1667 0.6667; neighbours 6 O at 1.87–1.90 Å
O ×6 at 0.3333 0.6667 0.9459; neighbours 3 Ni at 1.90 Å
O ×18 at 0.8240 0.1760 0.9443; neighbours 3 Ni at 1.87–1.99 Å, 1 Sr at 2.50 Å
Volume 164.6 Å³ per formula unit, formation energy -399 kcal/mol


### SrNiO3
Space group I4cm (No. 108), 20 atoms in the conventional cell
Cell: a = 5.198 Å, c = 8.224 Å
Sr ×4 at 0.0000 0.5000 0.7472; neighbours 12 O at 2.50–3.03 Å
Ni ×4 at 0.5000 0.5000 0.4817; neighbours 6 O at 1.81–2.30 Å
O ×8 at 0.7942 0.7058 0.5049; neighbours 2 Ni at 1.88 Å, 4 Sr at 2.50–3.03 Å
O ×4 at 0.0000 0.0000 0.2610; neighbours 2 Ni at 1.81–2.30 Å, 4 Sr at 2.60 Å
Volume 55.6 Å³ per formula unit, formation energy -200 kcal/mol

---

### SrNi4O8
Space group C2/m (No. 12), 26 atoms in the conventional cell
Cell: a = 9.975 Å, b = 5.533 Å, c = 6.656 Å, β = 118.25 °
Sr ×2 at 0.0000 0.5000 0.5000; neighbours 6 O at 2.49–2.53 Å
Ni ×4 at 0.2500 0.7500 0.0000; neighbours 6 O at 1.86 Å
Ni ×2 at 0.0000 0.5000 0.0000; neighbours 6 O at 1.88–2.06 Å
Ni ×2 at 0.5000 0.5000 0.0000; neighbours 6 O at 1.88–2.07 Å
O ×4 at 0.2659 0.0000 0.8236; neighbours 3 Ni at 1.87–2.06 Å
O ×8 at 0.0370 0.2505 0.8411; neighbours 3 Ni at 1.87 Å, 1 Sr at 2.53 Å
O ×4 at 0.2359 0.0000 0.1769; neighbours 3 Ni at 1.86–2.07 Å, 1 Sr at 2.49 Å
Volume 161.8 Å³ per formula unit, formation energy -397 kcal/mol